Crystal structures (computed, ±0.03 eV per atom)

### Li3AsF6
Space group Fm-3m (No. 225), 40 atoms in the conventional cell
Cell: a = 7.885 Å
Li ×8 at 0.7500 0.7500 0.7500
Li ×4 at 0.5000 0.5000 0.0000; neighbours 6 F at 1.93 Å
As ×4 at 0.0000 0.5000 0.0000; neighbours 6 F at 2.01 Å
F ×24 at 0.5000 0.5000 0.7547; neighbours 1 Li at 1.93 Å, 1 As at 2.01 Å
Volume 122.6 Å³ per formula unit, formation energy -24.06 eV per formula unit

### NaLi2AsF6
Space group Fm-3m (No. 225), 40 atoms in the conventional cell
Cell: a = 8.305 Å
Na ×4 at 0.5000 0.0000 0.0000; neighbours 6 F at 2.14 Å
Li ×8 at 0.7500 0.7500 0.2500
As ×4 at 0.5000 0.0000 0.5000; neighbours 6 F at 2.01 Å
F ×24 at 0.0000 0.0000 0.2423; neighbours 1 As at 2.01 Å, 1 Na at 2.14 Å
Volume 143.2 Å³ per formula unit, formation energy -23.26 eV per formula unit

### LiXe3AsF12
Space group P2_1 (No. 4), 34 atoms in the conventional cell
Cell: a = 6.772 Å, b = 13.078 Å, c = 6.794 Å, β = 92.38 °
Li ×2 at 0.2214 0.8899 0.3135; neighbours 6 F at 1.95–2.00 Å
As ×2 at 0.2917 0.6274 0.2017; neighbours 6 F at 1.72–1.76 Å
Xe ×2 at 0.7227 0.8975 0.3075; neighbours 2 F at 2.00 Å
Xe ×2 at 0.2264 0.8984 0.8105; neighbours 2 F at 2.00 Å
Xe ×2 at 0.2047 0.1562 0.2729; neighbours 2 F at 1.97–2.03 Å
F ×2 at 0.9771 0.8358 0.4129; neighbours 1 Li at 1.95 Å, 1 Xe at 2.01 Å
F ×2 at 0.3617 0.8616 0.5643; neighbours 1 Li at 1.95 Å, 1 Xe at 2.00 Å
F ×2 at 0.1404 0.0250 0.4158; neighbours 1 Li at 1.98 Å, 1 Xe at 2.03 Å
F ×2 at 0.4637 0.9551 0.2099; neighbours 1 Xe at 2.00 Å, 1 Li at 2.00 Å
F ×2 at 0.0924 0.9326 0.0593; neighbours 1 Li at 1.98 Å, 1 Xe at 2.00 Å
F ×2 at 0.2628 0.2854 0.1375; neighbours 1 Xe at 1.97 Å
F ×2 at 0.3056 0.7616 0.1978; neighbours 1 As at 1.76 Å, 1 Li at 1.95 Å
F ×2 at 0.0384 0.6355 0.1857; neighbours 1 As at 1.72 Å
F ×2 at 0.2884 0.6310 0.4544; neighbours 1 As at 1.72 Å
F ×2 at 0.5462 0.6243 0.2160; neighbours 1 As at 1.72 Å
F ×2 at 0.2955 0.6288 0.9482; neighbours 1 As at 1.72 Å
F ×2 at 0.2820 0.4963 0.2036; neighbours 1 As at 1.72 Å
Volume 300.6 Å³ per formula unit, formation energy -25.30 eV per formula unit